# E2ScAuI6 (Fm-3m), E = K, Rb and Cs (computed, machine-learned potential, ±0.03 eV/atom)

compound   a (Å)   volume per formula unit (Å³)  E–I distance (Å)  energy of formation (eV/atom)
K2ScAuI6   11.570  387.2                         4.09              -1.104
Rb2ScAuI6  11.589  389.1                         4.10              -1.160
Cs2ScAuI6  11.633  393.6                         4.11              -1.234


# Crystal structures (±0.05 eV/atom)

Rb2ScAuBr6
Space group Fm-3m (No. 225), 40 atoms in the conventional cell
Cell: a = 10.805 Å
Rb ×8 at 0.2500 0.7500 0.2500; neighbours 12 Br at 3.82 Å
Sc ×4 at 0.5000 0.5000 0.0000; neighbours 6 Br at 2.62 Å
Au ×4 at 0.0000 0.0000 0.5000; neighbours 6 Br at 2.78 Å
Br ×24 at 0.2427 0.0000 0.0000; neighbours 1 Sc at 2.62 Å, 1 Au at 2.78 Å, 4 Rb at 3.82 Å
Volume 315.4 Å³ per formula unit, formation energy -1.540 eV/atom
Same arrangement of atoms: K2NaFeF6, K2AgLaCl6, Cs2AlAuBr6, Cs2LiGdCl6

Mg2Ir5ZnB2
Space group P4/mbm (No. 127), 20 atoms in the conventional cell
Cell: a = 9.361 Å, c = 2.915 Å
Mg ×4 at 0.3235 0.8235 0.0000; neighbours 1 B at 2.60 Å, 10 Ir at 2.75–2.92 Å, 2 Mg at 2.91 Å
Zn ×2 at 0.5000 0.5000 0.0000; neighbours 8 Ir at 2.57 Å, 2 Zn at 2.91 Å
B ×4 at 0.1268 0.6268 0.0000; neighbours 6 Ir at 2.14–2.22 Å, 1 Mg at 2.60 Å
Ir ×8 at 0.5707 0.7152 0.5000; neighbours 2 B at 2.14 Å, 2 Zn at 2.57 Å, 6 Ir at 2.75–3.00 Å, 4 Mg at 2.80–2.92 Å
Ir ×2 at 0.0000 0.5000 0.5000; neighbours 4 B at 2.22 Å, 6 Ir at 2.75–2.91 Å, 4 Mg at 2.75 Å
Volume 127.7 Å³ per formula unit, formation energy -0.407 eV/atom
Same arrangement of atoms: Mg2Ir5NiB2, Mg2Ir5GaB2, Mg2Ir5AlB2

NaNdMn4O12
Space group P4/mmm (No. 123), 18 atoms in the conventional cell
Cell: a = 5.208 Å, c = 7.450 Å
Na ×1 at 0.5000 0.5000 0.0000; neighbours 12 O at 2.60–2.74 Å
Nd ×1 at 0.0000 0.0000 0.5000; neighbours 12 O at 2.50–2.60 Å
Mn ×4 at 0.0000 0.5000 0.7617; neighbours 6 O at 1.78–1.95 Å
O ×8 at 0.2433 0.2433 0.7346; neighbours 2 Mn at 1.85 Å, 1 Nd at 2.50 Å, 1 Na at 2.74 Å
O ×2 at 0.0000 0.5000 0.5000; neighbours 2 Mn at 1.95 Å, 2 Nd at 2.60 Å
O ×2 at 0.0000 0.5000 0.0000; neighbours 2 Mn at 1.78 Å, 2 Na at 2.60 Å
Volume 202.1 Å³ per formula unit, formation energy -1.589 eV/atom
Same arrangement of atoms: SrSmMn4O12, BaNdFe4O12, KNdFe4O12, SrCo4EuO12